# Crystal structures (computed, from a machine-learned potential, ±1.2 kcal/mol per atom)

NaCeHf2O6
Space group Fm-3m (No. 225), 40 atoms in the conventional cell
Cell: a = 8.148 Å
Na ×4 at 0.0000 0.0000 0.0000; neighbours 12 O at 2.88 Å
Ce ×4 at 0.0000 0.5000 0.0000; neighbours 12 O at 2.88 Å
Hf ×8 at 0.2500 0.7500 0.2500; neighbours 6 O at 2.04 Å
O ×24 at 0.7500 0.2500 0.5000; neighbours 2 Hf at 2.04 Å, 2 Ce at 2.88 Å, 2 Na at 2.88 Å
Volume 135.2 Å³ per formula unit, formation energy -790 kcal/mol
Same arrangement of atoms: BaLaMn2O6, KInW2O6, KLaSn2O6, NaLaRu2O6

CeHfO4
Space group C2/c (No. 15), 24 atoms in the conventional cell
Cell: a = 7.119 Å, b = 10.854 Å, c = 5.191 Å, β = 131.49 °
Ce ×4 at 0.5000 0.3663 0.7500; neighbours 8 O at 2.26–2.47 Å
Hf ×4 at 0.5000 0.1010 0.2500; neighbours 8 O at 2.02–2.98 Å
O ×8 at 0.3214 0.2202 0.3246; neighbours 2 Hf at 2.02–2.98 Å, 2 Ce at 2.26–2.30 Å
O ×8 at 0.7432 0.0244 0.7360; neighbours 2 Hf at 2.07–2.24 Å, 2 Ce at 2.33–2.47 Å
Volume 75.1 Å³ per formula unit, formation energy -523 kcal/mol

CeHfO4
Space group Pmn2_1 (No. 31), 48 atoms in the conventional cell
Cell: a = 7.376 Å, b = 7.404 Å, c = 10.559 Å
Ce ×2 at 0.5000 0.0040 0.3725; neighbours 8 O at 2.20–2.47 Å
Ce ×2 at 0.0000 0.4983 0.8767; neighbours 8 O at 2.21–2.46 Å
Ce ×4 at 0.7516 0.2535 0.6246; neighbours 8 O at 2.22–2.46 Å
Hf ×4 at 0.7454 0.2452 0.1217; neighbours 8 O at 2.08–2.44 Å
Hf ×2 at 0.0000 0.4818 0.3653; neighbours 8 O at 2.05–2.80 Å
Hf ×2 at 0.5000 0.0035 0.8756; neighbours 8 O at 2.13–2.34 Å
O ×4 at 0.7624 0.4851 0.2329; neighbours 2 Hf at 2.13–2.24 Å, 2 Ce at 2.25–2.46 Å
O ×2 at 0.0000 0.7459 0.2772; neighbours 2 Hf at 2.13–2.17 Å, 2 Ce at 2.46 Å
O ×4 at 0.7312 0.4819 0.9835; neighbours 2 Hf at 2.13–2.28 Å, 2 Ce at 2.28–2.46 Å
O ×2 at 0.0000 0.7816 0.5268; neighbours 4 Hf at 2.08–2.80 Å
O ×2 at 0.0000 0.7415 0.0096; neighbours 4 Ce at 2.22–2.38 Å
O ×2 at 0.0000 0.7456 0.7576; neighbours 2 Ce at 2.21 Å, 2 Hf at 2.31 Å
O ×4 at 0.2587 0.9939 0.7325; neighbours 2 Hf at 2.12–2.34 Å, 2 Ce at 2.24–2.41 Å
O ×2 at 0.5000 0.7491 0.5238; neighbours 2 Hf at 2.14 Å, 2 Ce at 2.40–2.47 Å
O ×2 at 0.5000 0.7579 0.7690; neighbours 4 Hf at 2.05–2.44 Å
O ×4 at 0.7464 0.0033 0.9820; neighbours 2 Hf at 2.14–2.32 Å, 2 Ce at 2.20–2.43 Å
O ×2 at 0.0000 0.2486 0.5041; neighbours 2 Ce at 2.23 Å, 2 Hf at 2.26–2.31 Å
O ×2 at 0.0000 0.2528 0.7578; neighbours 4 Ce at 2.21–2.31 Å
Volume 72.1 Å³ per formula unit, formation energy -522 kcal/mol

Sr2CeHfO6
Space group Fm-3m (No. 225), 40 atoms in the conventional cell
Cell: a = 8.492 Å
Sr ×8 at 0.7500 0.7500 0.2500; neighbours 12 O at 3.00 Å
Ce ×4 at 0.0000 0.0000 0.0000; neighbours 6 O at 2.19 Å
Hf ×4 at 0.5000 0.0000 0.0000; neighbours 6 O at 2.06 Å
O ×24 at 0.2577 0.0000 0.0000; neighbours 1 Hf at 2.06 Å, 1 Ce at 2.19 Å, 4 Sr at 3.00 Å
Volume 153.1 Å³ per formula unit, formation energy -806 kcal/mol
Same arrangement of atoms: Cs2CuTmCl6, Sr2LaBiO6, Cs2NaGdCl6, Cs2CuTaCl6

CeHg2
Space group P6/mmm (No. 191), 3 atoms in the conventional cell
Cell: a = 4.939 Å, c = 3.503 Å
Ce ×1 at 0.0000 0.0000 0.0000; neighbours 12 Hg at 3.35 Å, 8 Ce at 3.50–4.94 Å
Hg ×2 at 0.3333 0.6667 0.5000; neighbours 3 Hg at 2.85 Å, 6 Ce at 3.35 Å
Volume 74.0 Å³ per formula unit, formation energy -45 kcal/mol

CeHg
Space group Pm-3m (No. 221), 2 atoms in the conventional cell
Cell: a = 3.810 Å
Ce ×1 at 0.0000 0.0000 0.0000; neighbours 8 Hg at 3.30 Å, 6 Ce at 3.81 Å
Hg ×1 at 0.5000 0.5000 0.5000; neighbours 8 Ce at 3.30 Å
Volume 55.3 Å³ per formula unit, formation energy -27 kcal/mol
Same arrangement of atoms: ErP, DyTl, BeRh, BeTi